Relaxed crystal structures (calculated, ±5 kJ/mol per atom)

LaZnHg2
Space group F-43m (No. 216), 16 atoms in the conventional cell
Cell: a = 7.142 Å
La ×4 at 0.2500 0.2500 0.2500; neighbours 10 Hg at 3.09–3.57 Å, 4 Zn at 3.09 Å, 12 La at 5.05 Å
Zn ×4 at 0.5000 0.5000 0.0000; neighbours 4 Hg at 3.09 Å, 4 La at 3.09 Å
Hg ×4 at 0.7500 0.7500 0.7500; neighbours 4 Hg at 3.09 Å, 4 Zn at 3.09 Å, 6 La at 3.57 Å
Hg ×4 at 0.5000 0.0000 0.0000; neighbours 4 La at 3.09 Å, 4 Hg at 3.09 Å
Volume 91.1 Å³ per formula unit, formation energy −172 kJ/mol

AgN3
Space group Ibam (No. 72), 16 atoms in the conventional cell
Cell: a = 5.601 Å, b = 5.848 Å, c = 5.891 Å
Ag ×4 at 0.5000 0.0000 0.7500; neighbours 8 N at 2.55–2.74 Å
N ×8 at 0.6559 0.3648 0.0000; neighbours 1 N at 1.18 Å, 4 Ag at 2.55–2.74 Å
N ×4 at 0.0000 0.0000 0.5000; neighbours 2 N at 1.18 Å
Volume 48.2 Å³ per formula unit, formation energy 304 kJ/mol

Cs3SbF6
Space group Fm-3m (No. 225), 40 atoms in the conventional cell
Cell: a = 9.893 Å
Cs ×8 at 0.7500 0.7500 0.2500; neighbours 12 F at 3.51 Å
Cs ×4 at 0.5000 0.0000 0.5000; neighbours 6 F at 2.77 Å
Sb ×4 at 0.5000 0.0000 0.0000; neighbours 6 F at 2.18 Å
F ×24 at 0.7200 0.0000 0.0000; neighbours 1 Sb at 2.18 Å, 5 Cs at 2.77–3.51 Å
Volume 242.1 Å³ per formula unit, formation energy −2602 kJ/mol
Same arrangement of atoms: K3InI6, Rb3SbCl6, Rb3GdF6, Rb3SbI6

BiSe
Space group Fm-3m (No. 225), 8 atoms in the conventional cell
Cell: a = 6.092 Å
Bi ×4 at 0.5000 0.5000 0.0000; neighbours 6 Se at 3.05 Å
Se ×4 at 0.5000 0.0000 0.0000; neighbours 6 Bi at 3.05 Å
Volume 56.5 Å³ per formula unit, formation energy −33 kJ/mol
Same arrangement of atoms: KF, SnAs, BiTe, CeO

Rb3P11
Space group P-1 (No. 2), 28 atoms in the conventional cell
Cell: a = 3.421 Å, b = 6.595 Å, c = 29.919 Å, α = 88.85 °, β = 88.97 °, γ = 75.29 °
Rb ×2 at 0.4871 0.5732 0.3528; neighbours 10 P at 3.39–3.67 Å, 2 Rb at 3.42 Å
Rb ×2 at 0.8403 0.9195 0.1871; neighbours 9 P at 3.27–3.95 Å, 4 Rb at 3.42–5.36 Å
Rb ×2 at 0.8758 0.7175 0.0487; neighbours 10 P at 3.30–3.97 Å, 9 Rb at 3.42–5.36 Å
P ×2 at 0.1659 0.1657 0.5081; neighbours 4 P at 2.27–2.47 Å
P ×2 at 0.4441 0.6189 0.4721; neighbours 3 P at 2.24–2.28 Å, 1 Rb at 3.58 Å
P ×2 at 0.7734 0.9796 0.4163; neighbours 3 P at 2.22–2.43 Å, 2 Rb at 3.65–3.67 Å
P ×2 at 0.8019 0.9580 0.2972; neighbours 2 P at 2.21 Å, 3 Rb at 3.31–3.41 Å
P ×2 at 0.1647 0.1973 0.4258; neighbours 3 P at 2.22–2.47 Å, 2 Rb at 3.64–3.65 Å
P ×2 at 0.1938 0.1774 0.2992; neighbours 3 P at 2.21–2.30 Å, 2 Rb at 3.46–3.47 Å
P ×2 at 0.1294 0.3284 0.2288; neighbours 3 P at 2.21–2.30 Å, 3 Rb at 3.37–3.95 Å
P ×2 at 0.5224 0.5439 0.2370; neighbours 2 P at 2.21 Å, 3 Rb at 3.27–3.47 Å
P ×2 at 0.3713 0.3675 0.1228; neighbours 2 P at 2.14–2.29 Å, 3 Rb at 3.33–3.86 Å
P ×2 at 0.1935 0.1228 0.0893; neighbours 3 P at 2.14–2.21 Å, 5 Rb at 3.31–3.97 Å
P ×2 at 0.6289 0.2650 0.0533; neighbours 3 P at 2.21–2.29 Å, 5 Rb at 3.30–3.52 Å
Volume 326.4 Å³ per formula unit, formation energy −209 kJ/mol

BaEuZr2O6
Space group P4/mmm (No. 123), 10 atoms in the conventional cell
Cell: a = 4.154 Å, c = 8.306 Å
Ba ×1 at 0.0000 0.0000 0.5000; neighbours 12 O at 2.94–2.97 Å
Eu ×1 at 0.0000 0.0000 0.0000; neighbours 12 O at 2.90–2.94 Å
Zr ×2 at 0.5000 0.5000 0.7533; neighbours 6 O at 2.05–2.10 Å
O ×4 at 0.5000 0.0000 0.7562; neighbours 2 Zr at 2.08 Å, 2 Eu at 2.90 Å, 2 Ba at 2.97 Å
O ×1 at 0.5000 0.5000 0.0000; neighbours 2 Zr at 2.05 Å, 4 Eu at 2.94 Å
O ×1 at 0.5000 0.5000 0.5000; neighbours 2 Zr at 2.10 Å, 4 Ba at 2.94 Å
Volume 143.3 Å³ per formula unit, formation energy −3511 kJ/mol
Same arrangement of atoms: BaCo2NdO6, BaSrFe2O6, SrCo2EuO6, KNaW2O6

Zr3Mo8Si
Space group P3m1 (No. 156), 12 atoms in the conventional cell
Cell: a = 5.322 Å, c = 8.515 Å
Zr ×1 at 0.0000 0.0000 0.4431; neighbours 12 Mo at 2.97–3.11 Å, 1 Zr at 3.25 Å, 3 Si at 3.25 Å
Zr ×1 at 0.0000 0.0000 0.0612; neighbours 12 Mo at 3.09–3.13 Å, 4 Zr at 3.25 Å
Zr ×1 at 0.3333 0.6667 0.9358; neighbours 12 Mo at 3.10–3.12 Å, 1 Si at 3.13 Å, 3 Zr at 3.25 Å
Si ×1 at 0.3333 0.6667 0.5682; neighbours 12 Mo at 3.05–3.13 Å, 4 Zr at 3.13–3.25 Å
Mo ×1 at 0.6667 0.3333 0.4973; neighbours 6 Mo at 2.60–2.62 Å, 3 Zr at 3.11 Å, 3 Si at 3.13 Å
Mo ×1 at 0.6667 0.3333 0.9971; neighbours 6 Mo at 2.67–2.70 Å, 6 Zr at 3.12 Å
Mo ×3 at 0.8370 0.6739 0.7441; neighbours 6 Mo at 2.60–2.72 Å, 4 Zr at 2.97–3.12 Å, 2 Si at 3.05 Å
Mo ×3 at 0.4958 0.9916 0.2550; neighbours 6 Mo at 2.59–2.73 Å, 1 Si at 3.06 Å, 5 Zr at 3.10–3.13 Å
Volume 208.9 Å³ per formula unit, formation energy 54 kJ/mol
Same arrangement of atoms: Ho3TmMn8, PrEr3Mn8, Mg3ScZn8, Hf3TaFe8

SmEuNbVO6
Space group F-43m (No. 216), 40 atoms in the conventional cell
Cell: a = 7.880 Å
Sm ×4 at 0.2500 0.7500 0.2500; neighbours 12 O at 2.79 Å
Eu ×4 at 0.2500 0.7500 0.7500; neighbours 12 O at 2.79 Å
Nb ×4 at 0.0000 0.5000 0.5000; neighbours 6 O at 1.97 Å
V ×4 at 0.0000 0.0000 0.5000; neighbours 6 O at 1.97 Å
O ×24 at 0.2501 0.0000 0.5000; neighbours 1 Nb at 1.97 Å, 1 V at 1.97 Å, 2 Sm at 2.79 Å, 2 Eu at 2.79 Å
Volume 122.3 Å³ per formula unit, formation energy −3017 kJ/mol
Same arrangement of atoms: KLaFeSnO6, KLaFeWO6, KBaTbBiO6, SrCaNdSbO6

* * *

Relaxed crystal structure (±1.2 kcal/mol per atom)

Nb12Al3In
Space group P-1 (No. 2), 16 atoms in the conventional cell
Cell: a = 5.196 Å, b = 5.207 Å, c = 10.372 Å, α = 89.61 °, β = 89.70 °, γ = 89.63 °
Nb ×2 at 0.4986 0.9904 0.3703
Nb ×2 at 0.4972 0.9903 0.8751
Nb ×2 at 0.2456 0.5076 0.0025
Nb ×2 at 0.2584 0.5019 0.5052
Nb ×2 at 0.0099 0.2541 0.2445
Nb ×2 at 0.0149 0.2537 0.7572
Al ×2 at 0.4976 0.4994 0.2499
Al ×1 at 0.0000 0.0000 0.0000
In ×1 at 0.0000 0.0000 0.5000
Volume 280.6 Å³ per formula unit, formation energy -58 kcal/mol